## Crystal structures (computed, ±0.05 eV/atom)

Li3Pt
Space group Fm-3m (No. 225), 16 atoms in the conventional cell
Cell: a = 6.011 Å
Li ×8 at 0.2500 0.7500 0.7500
Li ×4 at 0.5000 0.5000 0.5000
Pt ×4 at 0.0000 0.0000 0.0000
Volume 54.3 Å³ per formula unit, formation energy -0.306 eV/atom
Same arrangement of atoms: Ca3Ac, Fe3Cu, BaSr3, Cr3Zn

Li4Pt
Space group C2/m (No. 12), 10 atoms in the conventional cell
Cell: a = 8.942 Å, b = 2.810 Å, c = 6.879 Å, β = 116.74 °
Li ×4 at 0.7810 0.0000 0.1732
Li ×4 at 0.0827 0.5000 0.3523
Pt ×2 at 0.5000 0.5000 0.0000
Volume 77.2 Å³ per formula unit, formation energy -0.245 eV/atom

LiPt2
Space group Fd-3m (No. 227), 24 atoms in the conventional cell, origin choice 2
Cell: a = 7.337 Å
Li ×8 at 0.8750 0.3750 0.3750
Pt ×16 at 0.0000 0.5000 0.0000
Volume 49.4 Å³ per formula unit, formation energy -0.257 eV/atom
Same arrangement of atoms: NpIr2, ZrMn2, HoIr2, NpOs2

LiPt
Space group P-6m2 (No. 187), 2 atoms in the conventional cell
Cell: a = 2.718 Å, c = 4.177 Å
Li ×1 at 0.6667 0.3333 0.5000
Pt ×1 at 0.3333 0.6667 0.0000
Volume 26.7 Å³ per formula unit, formation energy -0.505 eV/atom
Same arrangement of atoms: MnRu, TbSc, SmTh, WRu

LiPt7
Space group Fm-3m (No. 225), 32 atoms in the conventional cell
Cell: a = 7.737 Å
Li ×4 at 0.0000 0.0000 0.0000
Pt ×4 at 0.0000 0.0000 0.5000
Pt ×24 at 0.7500 0.0000 0.2500
Volume 115.8 Å³ per formula unit, formation energy -0.208 eV/atom
Same arrangement of atoms: Mg7V, TcZn7, Pt7Cu, Mg7Ti

LiPt3
Space group Pm-3m (No. 221), 4 atoms in the conventional cell
Cell: a = 3.819 Å
Li ×1 at 0.5000 0.5000 0.5000
Pt ×3 at 0.5000 0.0000 0.0000
Volume 55.7 Å³ per formula unit, formation energy -0.327 eV/atom
Same arrangement of atoms: MgNb3, K3Pd, Rb3Na, YbTl3